Relaxed crystal structures (computed, from a machine-learned potential, ±0.03 eV per atom)

### K2CuInF6
Space group Fm-3m (No. 225), 40 atoms in the conventional cell
Cell: a = 8.483 Å
K ×8 at 0.2500 0.7500 0.2500
In ×4 at 0.5000 0.0000 0.5000
Cu ×4 at 0.5000 0.0000 0.0000
F ×24 at 0.7418 0.5000 0.0000
Volume 152.6 Å³ per formula unit, formation energy -25.79 eV per formula unit

---

### Li2CuInF6
Space group Fm-3m (No. 225), 40 atoms in the conventional cell
Cell: a = 8.351 Å
Li ×8 at 0.2500 0.7500 0.2500
In ×4 at 0.5000 0.5000 0.0000
Cu ×4 at 0.0000 0.0000 0.5000
F ×24 at 0.7440 0.0000 0.5000
Volume 145.6 Å³ per formula unit, formation energy -22.52 eV per formula unit